Relaxed crystal structures (computed, from a machine-learned potential, ±0.05 eV per atom)

### PbSi7N10
Space group Pc (No. 7), 36 atoms in the conventional cell
Cell: a = 6.849 Å, b = 6.697 Å, c = 9.641 Å, β = 105.97 °
Si ×2 at 0.5378 0.9753 0.8294; neighbours 4 N at 1.68–1.76 Å, 1 Si at 2.49 Å
Si ×2 at 0.3578 0.0255 0.0187; neighbours 4 N at 1.68–1.76 Å, 1 Si at 2.49 Å
Si ×2 at 0.1087 0.3979 0.0795; neighbours 4 N at 1.70–1.77 Å
Si ×2 at 0.6655 0.3707 0.9952; neighbours 4 N at 1.70–1.73 Å
Si ×2 at 0.8516 0.6247 0.8113; neighbours 4 N at 1.69–1.78 Å
Si ×2 at 0.2974 0.6187 0.8875; neighbours 4 N at 1.70–1.74 Å
Si ×2 at 0.4855 0.3702 0.6916; neighbours 4 N at 1.71–1.73 Å
Pb ×2 at 0.9352 0.0622 0.5957; neighbours 5 N at 2.37–3.12 Å
N ×2 at 0.7522 0.8442 0.8464; neighbours 2 Si at 1.68 Å, 1 Pb at 2.47 Å
N ×2 at 0.5679 0.1356 0.9777; neighbours 3 Si at 1.70–1.76 Å, 1 Pb at 2.79 Å
N ×2 at 0.3262 0.8682 0.8706; neighbours 3 Si at 1.70–1.76 Å
N ×2 at 0.1584 0.1647 0.0288; neighbours 2 Si at 1.68–1.70 Å, 1 Pb at 2.37 Å
N ×2 at 0.2874 0.5013 0.7283; neighbours 3 Si at 1.71–1.74 Å
N ×2 at 0.4496 0.1159 0.6744; neighbours 3 Si at 1.72–1.74 Å
N ×2 at 0.8856 0.3820 0.1351; neighbours 3 Si at 1.73–1.78 Å, 1 Pb at 3.03 Å
N ×2 at 0.0794 0.5792 0.9424; neighbours 3 Si at 1.74–1.77 Å, 1 Pb at 3.12 Å
N ×2 at 0.7014 0.4219 0.8280; neighbours 3 Si at 1.72 Å
N ×2 at 0.4948 0.5351 0.0285; neighbours 3 Si at 1.70–1.73 Å
Volume 212.6 Å³ per formula unit, formation energy -18.52 eV per formula unit

### Pb7SiN6
Space group Pbcn (No. 60), 56 atoms in the conventional cell
Cell: a = 12.195 Å, b = 7.096 Å, c = 12.303 Å
Si ×4 at 0.5000 0.8435 0.2500; neighbours 4 N at 1.77 Å
Pb ×8 at 0.5127 0.7613 0.5159; neighbours 3 N at 2.34–2.44 Å
Pb ×8 at 0.7191 0.8198 0.1323; neighbours 3 N at 2.27–2.43 Å
Pb ×8 at 0.7629 0.5503 0.3645; neighbours 3 N at 2.35–2.40 Å
Pb ×4 at 0.5000 0.4306 0.2500; neighbours 2 N at 2.24 Å
N ×8 at 0.6088 0.6822 0.2724; neighbours 1 Si at 1.77 Å, 3 Pb at 2.24–2.39 Å
N ×8 at 0.6748 0.6930 0.9688; neighbours 4 Pb at 2.27–2.40 Å
N ×8 at 0.9631 0.4587 0.1282; neighbours 1 Si at 1.77 Å, 3 Pb at 2.34–2.44 Å
Volume 266.1 Å³ per formula unit, formation energy 6.16 eV per formula unit

### PbSnN2
Space group Pmn2_1 (No. 31), 8 atoms in the conventional cell
Cell: a = 3.758 Å, b = 7.939 Å, c = 4.271 Å
Sn ×2 at 0.0000 0.1050 0.2339; neighbours 5 N at 2.07–2.28 Å
Pb ×2 at 0.0000 0.6380 0.1903; neighbours 3 N at 2.29–2.43 Å
N ×2 at 0.5000 0.9798 0.2449; neighbours 4 Sn at 2.13–2.28 Å
N ×2 at 0.0000 0.3603 0.3309; neighbours 1 Sn at 2.07 Å, 3 Pb at 2.29–2.43 Å
Volume 63.7 Å³ per formula unit, formation energy 1.78 eV per formula unit

### Pb2SnN2
Space group C2/m (No. 12), 20 atoms in the conventional cell
Cell: a = 5.998 Å, b = 11.141 Å, c = 6.869 Å, β = 109.99 °
Sn ×4 at 0.2889 0.0000 0.3088; neighbours 2 N at 2.09 Å
Pb ×8 at 0.2348 0.1575 0.7885; neighbours 3 N at 2.30–2.39 Å
N ×8 at 0.3470 0.1470 0.1435; neighbours 1 Sn at 2.09 Å, 3 Pb at 2.30–2.39 Å
Volume 107.8 Å³ per formula unit, formation energy 2.67 eV per formula unit

### Sr5Pb2N6
Space group C2/c (No. 15), 52 atoms in the conventional cell
Cell: a = 11.369 Å, b = 6.464 Å, c = 14.269 Å, β = 99.16 °
Sr ×8 at 0.5830 0.2516 0.5133; neighbours 5 N at 2.69–2.83 Å
Sr ×8 at 0.6500 0.3947 0.2163; neighbours 5 N at 2.44–2.86 Å
Sr ×4 at 0.5000 0.8695 0.2500; neighbours 4 N at 2.45–2.74 Å
Pb ×8 at 0.7853 0.1228 0.0835; neighbours 4 N at 2.12–2.30 Å
N ×8 at 0.9647 0.0354 0.1309; neighbours 1 Pb at 2.12 Å, 5 Sr at 2.44–2.86 Å
N ×8 at 0.6519 0.0114 0.1636; neighbours 1 Pb at 2.16 Å, 4 Sr at 2.45–2.75 Å
N ×8 at 0.7673 0.4767 0.0681; neighbours 2 Pb at 2.25–2.30 Å, 3 Sr at 2.73–2.83 Å
Volume 258.8 Å³ per formula unit, formation energy -2.88 eV per formula unit

### SrPb2N2
Space group P-3m1 (No. 164), 5 atoms in the conventional cell
Cell: a = 3.549 Å, c = 9.226 Å
Sr ×1 at 0.0000 0.0000 0.5000; neighbours 6 N at 2.61 Å
Pb ×2 at 0.6667 0.3333 0.1873; neighbours 3 N at 2.41 Å
N ×2 at 0.6667 0.3333 0.6748; neighbours 3 Pb at 2.41 Å, 3 Sr at 2.61 Å
Volume 100.6 Å³ per formula unit, formation energy -0.55 eV per formula unit

### Sr2PbN2
Space group Cmce (No. 64), 40 atoms in the conventional cell
Cell: a = 5.466 Å, b = 11.767 Å, c = 12.710 Å
Sr ×8 at 0.0000 0.9594 0.8592; neighbours 5 N at 2.60–2.78 Å
Sr ×8 at 0.0000 0.6412 0.9540; neighbours 5 N at 2.54–2.74 Å
Pb ×8 at 0.0000 0.7534 0.6870; neighbours 2 N at 2.17–2.22 Å
N ×8 at 0.0000 0.9352 0.6413; neighbours 1 Pb at 2.22 Å, 5 Sr at 2.54–2.78 Å
N ×8 at 0.0000 0.6533 0.5435; neighbours 1 Pb at 2.17 Å, 5 Sr at 2.60–2.74 Å
Volume 102.2 Å³ per formula unit, formation energy -2.34 eV per formula unit

### Sr7PbN6
Space group Ibam (No. 72), 56 atoms in the conventional cell
Cell: a = 6.778 Å, b = 12.501 Å, c = 13.421 Å
Sr ×8 at 0.2814 0.0495 0.5000; neighbours 4 N at 2.59–2.61 Å
Sr ×16 at 0.6299 0.7185 0.6295; neighbours 5 N at 2.46–2.92 Å
Sr ×4 at 0.0000 0.5000 0.7500; neighbours 4 N at 2.67 Å
Pb ×4 at 0.5000 0.5000 0.7500; neighbours 4 N at 2.20 Å
N ×16 at 0.7008 0.6160 0.8204; neighbours 1 Pb at 2.20 Å, 5 Sr at 2.46–2.90 Å
N ×8 at 0.8830 0.6503 0.5000; neighbours 6 Sr at 2.59–2.92 Å
Volume 284.3 Å³ per formula unit, formation energy -6.84 eV per formula unit